Mixtures of solids and their lowest-energy products at 0 K (calculated, from a machine-learned potential)

Cr2O3 + PuO2: no products of lower energy found

LaF3 + NaF: no products of lower energy found

TlI + CrI3: no products of lower energy found

HfTe2 + PdTe2: no products of lower energy found

NiS + 2 Cs ⟶ Ni + Cs2S
Formation energies (kcal/mol): NiS -22; Cs 0; Ni 0; Cs2S -86.
ΔE = 1×(0) + 1×(-86) − 1×(-22) − 2×(0) = -64 ± 3 kcal/mol

SnO2 + MgO: no products of lower energy found

HfSe2 + WSe2: no products of lower energy found

TlBr + Cd: no products of lower energy found

2 Bi2O3 + 3 Sn ⟶ 4 Bi + 3 SnO2
Formation energies (kcal/mol): Bi2O3 -136.6; Sn 0.0; Bi 0.0; SnO2 -138.3.
ΔE = 4×(0.0) + 3×(-138.3) − 2×(-136.6) − 3×(0.0) ≈ -142 ± 6 kcal/mol

3 WBr4 + 4 Y ⟶ 3 W + 4 YBr3
Formation energies (kcal/mol): WBr4 -59.7; Y 0.0; W 0.0; YBr3 -199.3.
ΔE = 3×(0.0) + 4×(-199.3) − 3×(-59.7) − 4×(0.0) ≈ -618 ± 9 kcal/mol

---

Dy2Te3 + Tb2Te3: no products of lower energy found

BaI2 + Pm: no products of lower energy found

ZrO2 + Ga: no products of lower energy found

---

LaI3 + Pb: no products of lower energy found

Cs2Se + Sc: no products of lower energy found

---

GaCl3 + Au: no products of lower energy found

BiI3 + TbI3: no products of lower energy found

UTe3 + Sn = SnTe + UTe2
Formation energies (kcal/mol): UTe3 -78; Sn 0; SnTe -14; UTe2 -74.
ΔE = 1×(-14) + 1×(-74) − 1×(-78) − 1×(0) = -10 ± 4 kcal/mol

B2S3 + 7 FeS = 2 FeB + 5 FeS2
Formation energies (kcal/mol): B2S3 -66.2; FeS -21.4; FeB -12.7; FeS2 -40.1.
ΔE = 2×(-12.7) + 5×(-40.1) − 1×(-66.2) − 7×(-21.4) ≈ -10 ± 10 kcal/mol

---

Yb2Se3 + SnSe: no products of lower energy found
Ho2O3 + Tl: no products of lower energy found
2 PbF2 + Zr -> 2 Pb + ZrF4   -137 ± 3 kcal/mol
BeBr2 + MgBr2: no products of lower energy found
BN + Hf3N4: no products of lower energy found
ZnCl2 + TiCl4: no products of lower energy found
TlI3 + FeI2: no products of lower energy found
2 CCl3 + 3 Mn -> 2 C + 3 MnCl2   -302 ± 5 kcal/mol
MnI2 + GeI4: no products of lower energy found
Sb2Se3 + PtSe2: no products of lower energy found

---

Tl2S + 2 SnS2 -> Tl2Sn2S5
Formation energies (kcal/mol): Tl2S -20; SnS2 -36; Tl2Sn2S5 -97.
ΔE = 1×(-97) − 1×(-20) − 2×(-36) = -5 ± 5 kcal/mol

PBr5 + PmBr3: no products of lower energy found

RuS2 + BeS: no products of lower energy found

AgCl + K -> Ag + KCl
Formation energies (kcal/mol): AgCl -30; K 0; Ag 0; KCl -104.
ΔE = 1×(0) + 1×(-104) − 1×(-30) − 1×(0) = -74 ± 1.4 kcal/mol